## Crystal structures (calculated, ±0.05 eV/atom)

### Y2Ni2In
Space group Cmmm (No. 65), 10 atoms in the conventional cell
Cell: a = 3.909 Å, b = 14.029 Å, c = 3.673 Å
Y ×4 at 0.0000 0.1363 0.5000
In ×2 at 0.5000 0.0000 0.0000
Ni ×4 at 0.5000 0.1988 0.0000
Volume 100.7 Å³ per formula unit, formation energy −0.570 eV/atom

### Y12Ni6In
Space group Im-3 (No. 204), 38 atoms in the conventional cell
Cell: a = 9.694 Å
Y ×24 at 0.6986 0.8123 0.0000
In ×2 at 0.5000 0.5000 0.5000
Ni ×12 at 0.0000 0.5000 0.3778
Volume 455.5 Å³ per formula unit, formation energy −0.367 eV/atom
Same arrangement of atoms: Gd12Co6Pb, La12Ni6Pb, Sm12Co6Pb, Nd12Ni6In

### YbNi4In
Space group F-43m (No. 216), 24 atoms in the conventional cell
Cell: a = 6.962 Å
Yb ×4 at 0.7500 0.7500 0.2500
In ×4 at 0.5000 0.0000 0.0000
Ni ×16 at 0.1257 0.6257 0.3743
Volume 84.3 Å³ per formula unit, formation energy −0.335 eV/atom
Same arrangement of atoms: ZrTiMo4, LaNdAl4, SmDyFe4, ScNi4Cd